## Crystal structures (computed, machine-learned potential, ±0.05 eV per atom)

Mn3GeN
Space group I4/mcm (No. 140), 20 atoms in the conventional cell
Cell: a = 5.366 Å, c = 8.126 Å
Mn ×8 at 0.6919 0.1919 0.0000; neighbours 2 N at 1.95 Å, 4 Ge at 2.50–3.10 Å, 8 Mn at 2.75–2.81 Å
Mn ×4 at 0.5000 0.5000 0.2500; neighbours 2 N at 2.03 Å, 4 Ge at 2.68 Å, 8 Mn at 2.81 Å
Ge ×4 at 0.5000 0.0000 0.2500; neighbours 12 Mn at 2.50–3.10 Å
N ×4 at 0.0000 0.0000 0.5000; neighbours 6 Mn at 1.95–2.03 Å
Volume 58.5 Å³ per formula unit, formation energy -1.48 eV per formula unit

---

Mn5Ge2N6
Space group Cc (No. 9), 52 atoms in the conventional cell
Cell: a = 11.004 Å, b = 5.463 Å, c = 10.400 Å, β = 90.54 °
Mn ×4 at 0.0259 0.2108 0.0213; neighbours 5 N at 1.93–2.15 Å, 3 Mn at 2.72–2.78 Å
Mn ×4 at 0.0293 0.2911 0.5289; neighbours 4 N at 1.86–2.06 Å, 3 Mn at 2.72–2.79 Å, 1 Ge at 2.78 Å
Mn ×4 at 0.3422 0.7413 0.7294; neighbours 4 N at 2.08–2.26 Å, 1 Ge at 2.84 Å
Mn ×4 at 0.1255 0.1193 0.7713; neighbours 4 N at 1.97–2.30 Å
Mn ×4 at 0.4505 0.2253 0.7734; neighbours 5 N at 1.97–2.29 Å, 2 Mn at 2.78 Å
Ge ×4 at 0.2714 0.0474 0.5148; neighbours 3 N at 1.89–1.92 Å, 1 Ge at 2.69 Å
Ge ×4 at 0.2389 0.4858 0.9393; neighbours 2 N at 1.93 Å, 1 Ge at 2.69 Å, 2 Mn at 2.78–2.84 Å
N ×4 at 0.4848 0.5347 0.6564; neighbours 5 Mn at 1.99–2.12 Å
N ×4 at 0.0284 0.9441 0.9000; neighbours 4 Mn at 1.86–1.97 Å
N ×4 at 0.4233 0.0424 0.6079; neighbours 1 Ge at 1.92 Å, 4 Mn at 1.98–2.26 Å
N ×4 at 0.0710 0.4598 0.8868; neighbours 1 Ge at 1.93 Å, 4 Mn at 2.02–2.30 Å
N ×4 at 0.2128 0.7397 0.5790; neighbours 2 Ge at 1.92 Å, 2 Mn at 2.11–2.15 Å
N ×4 at 0.2959 0.0454 0.8415; neighbours 1 Ge at 1.89 Å, 3 Mn at 2.05–2.10 Å
Volume 156.3 Å³ per formula unit, formation energy -0.08 eV per formula unit

---

MnGeN2
Space group Pna2_1 (No. 33), 16 atoms in the conventional cell
Cell: a = 5.490 Å, b = 6.671 Å, c = 5.241 Å
Mn ×4 at 0.5793 0.8763 0.9961; neighbours 4 N at 2.11–2.14 Å
Ge ×4 at 0.0711 0.1255 0.0008; neighbours 4 N at 1.85–1.86 Å
N ×4 at 0.6044 0.8516 0.4017; neighbours 2 Ge at 1.86 Å, 2 Mn at 2.13 Å
N ×4 at 0.5584 0.3973 0.3543; neighbours 2 Ge at 1.85 Å, 2 Mn at 2.11–2.13 Å
Volume 48.0 Å³ per formula unit, formation energy -1.51 eV per formula unit

---

Mn4GeN4
Space group P1 (No. 1), 36 atoms in the conventional cell
Cell: a = 5.244 Å, b = 7.921 Å, c = 10.609 Å, α = 84.01 °, β = 79.11 °, γ = 84.93 °
Mn ×1 at 0.9369 0.5915 0.5750; neighbours 5 N at 2.02–2.72 Å, 3 Mn at 2.72–2.81 Å
Mn ×1 at 0.5829 0.6337 0.2878; neighbours 5 N at 1.95–2.23 Å, 4 Mn at 2.57–2.81 Å, 1 Ge at 2.63 Å
Mn ×1 at 0.8875 0.8274 0.7852; neighbours 5 N at 1.97–2.14 Å
Mn ×1 at 0.6957 0.9426 0.2193; neighbours 4 N at 1.88–2.11 Å, 3 Mn at 2.57–2.80 Å
Mn ×1 at 0.1450 0.4186 0.2937; neighbours 4 N at 1.98–2.18 Å, 3 Mn at 2.61–2.77 Å
Mn ×1 at 0.3114 0.4016 0.7068; neighbours 4 N at 1.94–1.99 Å, 5 Mn at 2.59–2.77 Å, 1 Ge at 2.68 Å
Mn ×1 at 0.2120 0.1059 0.1915; neighbours 4 N at 1.93–2.07 Å, 2 Mn at 2.77–2.80 Å
Mn ×1 at 0.3590 0.0816 0.7841; neighbours 4 N at 1.93–2.19 Å, 2 Mn at 2.59–2.78 Å
Mn ×1 at 0.5159 0.3201 0.4663; neighbours 5 N at 1.94–2.48 Å, 1 Mn at 2.70 Å
Mn ×1 at 0.8831 0.0867 0.9517; neighbours 4 N at 1.98–2.13 Å, 1 Mn at 2.78 Å
Mn ×1 at 0.4415 0.6889 0.5428; neighbours 5 N at 1.99–2.29 Å, 5 Mn at 2.72–2.81 Å
Mn ×1 at 0.2692 0.8020 0.0421; neighbours 4 N at 1.97–2.08 Å, 2 Mn at 2.65–2.75 Å
Mn ×1 at 0.4002 0.6873 0.8110; neighbours 4 N at 1.95–2.09 Å, 1 Ge at 2.60 Å, 3 Mn at 2.65–2.81 Å
Mn ×1 at 0.0733 0.7474 0.3013; neighbours 4 N at 1.92–1.99 Å, 4 Mn at 2.61–2.75 Å
Mn ×1 at 0.6294 0.3134 0.1903; neighbours 4 N at 1.92–2.24 Å, 1 Ge at 2.58 Å, 2 Mn at 2.67–2.81 Å
Mn ×1 at 0.8481 0.2724 0.7126; neighbours 4 N at 1.95–2.22 Å, 2 Mn at 2.71–2.81 Å
Ge ×1 at 0.7287 0.9653 0.5199; neighbours 2 N at 1.92–1.94 Å, 2 Ge at 2.70 Å
Ge ×1 at 0.7890 0.5811 0.0485; neighbours 2 N at 1.83–1.93 Å, 1 Ge at 2.48 Å, 2 Mn at 2.58–2.63 Å
Ge ×1 at 0.2250 0.0457 0.4992; neighbours 2 N at 1.90 Å, 2 Ge at 2.70 Å
Ge ×1 at 0.2100 0.4297 0.9609; neighbours 2 N at 1.85–1.87 Å, 1 Ge at 2.48 Å, 2 Mn at 2.60–2.68 Å
N ×1 at 0.1673 0.6411 0.6968; neighbours 5 Mn at 1.96–2.14 Å
N ×1 at 0.2548 0.5872 0.4152; neighbours 6 Mn at 1.97–2.48 Å
N ×1 at 0.1553 0.8878 0.8796; neighbours 5 Mn at 1.97–2.13 Å
N ×1 at 0.3673 0.8584 0.2024; neighbours 5 Mn at 1.92–2.23 Å
N ×1 at 0.7626 0.4115 0.3207; neighbours 4 Mn at 1.92–1.98 Å
N ×1 at 0.6473 0.4323 0.5963; neighbours 5 Mn at 1.94–2.29 Å
N ×1 at 0.8835 0.1260 0.1330; neighbours 4 Mn at 1.88–1.98 Å
N ×1 at 0.7214 0.0593 0.8016; neighbours 4 Mn at 1.93–1.98 Å
N ×1 at 0.6108 0.7159 0.9391; neighbours 1 Ge at 1.83 Å, 3 Mn at 1.95–2.14 Å
N ×1 at 0.9082 0.7385 0.1478; neighbours 1 Ge at 1.93 Å, 4 Mn at 1.99–2.20 Å
N ×1 at 0.6694 0.7840 0.6545; neighbours 1 Ge at 1.92 Å, 4 Mn at 2.03–2.11 Å
N ×1 at 0.7235 0.8010 0.3968; neighbours 1 Ge at 1.94 Å, 5 Mn at 1.95–2.72 Å
N ×1 at 0.3206 0.3284 0.1079; neighbours 1 Ge at 1.85 Å, 3 Mn at 1.97–2.18 Å
N ×1 at 0.0976 0.2827 0.8588; neighbours 1 Ge at 1.87 Å, 4 Mn at 1.98–2.22 Å
N ×1 at 0.3392 0.1883 0.3460; neighbours 1 Ge at 1.91 Å, 4 Mn at 2.07–2.24 Å
N ×1 at 0.2277 0.2148 0.6133; neighbours 1 Ge at 1.90 Å, 4 Mn at 1.99–2.19 Å
Volume 107.3 Å³ per formula unit, formation energy -0.73 eV per formula unit

---

Na3Mn5Ge6O20
Space group P-1 (No. 2), 68 atoms in the conventional cell
Cell: a = 9.103 Å, b = 10.156 Å, c = 10.523 Å, α = 65.85 °, β = 84.31 °, γ = 64.77 °
Na ×2 at 0.3786 0.3685 0.4212; neighbours 7 O at 2.33–2.84 Å
Na ×2 at 0.6287 0.6104 0.0539; neighbours 7 O at 2.32–2.82 Å
Na ×2 at 0.0578 0.0606 0.8472; neighbours 6 O at 2.20–2.50 Å
Mn ×2 at 0.1621 0.1729 0.0489; neighbours 6 O at 1.88–2.25 Å
Mn ×2 at 0.0638 0.0537 0.3465; neighbours 6 O at 2.11–2.22 Å
Mn ×2 at 0.1737 0.1491 0.5421; neighbours 6 O at 2.08–2.22 Å
Mn ×1 at 0.0000 0.5000 0.5000; neighbours 6 O at 1.90–2.18 Å
Mn ×2 at 0.2628 0.2721 0.7389; neighbours 6 O at 1.86–2.17 Å
Mn ×1 at 0.5000 0.0000 0.0000; neighbours 6 O at 1.89–2.22 Å
Ge ×2 at 0.4415 0.0526 0.2999; neighbours 4 O at 1.72–1.78 Å
Ge ×2 at 0.3531 0.7654 0.2576; neighbours 4 O at 1.72–1.77 Å
Ge ×2 at 0.0490 0.4364 0.2024; neighbours 4 O at 1.75–1.79 Å
Ge ×2 at 0.6640 0.2352 0.2368; neighbours 4 O at 1.70–1.77 Å
Ge ×2 at 0.2449 0.6554 0.5562; neighbours 4 O at 1.72–1.78 Å
Ge ×2 at 0.2201 0.6579 0.0679; neighbours 4 O at 1.70–1.77 Å
O ×2 at 0.2882 0.0413 0.4068; neighbours 1 Ge at 1.72 Å, 2 Mn at 2.08–2.14 Å
O ×2 at 0.2827 0.0713 0.9332; neighbours 3 Mn at 1.88–2.17 Å, 1 Na at 2.38 Å
O ×2 at 0.3853 0.1201 0.1191; neighbours 1 Ge at 1.78 Å, 2 Mn at 2.00 Å, 1 Na at 2.55 Å
O ×2 at 0.3950 0.6799 0.4400; neighbours 2 Ge at 1.76 Å, 1 Na at 2.40 Å
O ×2 at 0.0482 0.2785 0.1732; neighbours 1 Ge at 1.76 Å, 2 Mn at 1.97–2.22 Å
O ×2 at 0.1111 0.3840 0.3757; neighbours 1 Ge at 1.76 Å, 2 Mn at 2.03–2.17 Å, 1 Na at 2.46 Å
O ×2 at 0.0762 0.2985 0.6554; neighbours 3 Mn at 1.86–2.15 Å, 1 Na at 2.50 Å
O ×2 at 0.1365 0.3933 0.8589; neighbours 1 Ge at 1.75 Å, 2 Mn at 2.05–2.25 Å, 1 Na at 2.39 Å
O ×2 at 0.6598 0.3838 0.2846; neighbours 2 Ge at 1.76–1.78 Å, 2 Na at 2.51–2.84 Å
O ×2 at 0.6302 0.3331 0.0525; neighbours 2 Ge at 1.77 Å, 2 Na at 2.45–2.82 Å
O ×2 at 0.2254 0.4906 0.5655; neighbours 1 Ge at 1.72 Å, 2 Mn at 2.13–2.18 Å, 1 Na at 2.33 Å
O ×2 at 0.5273 0.7726 0.1761; neighbours 1 Ge at 1.74 Å, 2 Mn at 1.98–2.22 Å, 1 Na at 2.33 Å
O ×2 at 0.3107 0.6280 0.2225; neighbours 2 Ge at 1.75–1.77 Å, 1 Na at 2.46 Å
O ×2 at 0.1834 0.9437 0.2097; neighbours 1 Ge at 1.72 Å, 2 Mn at 2.11–2.19 Å, 1 Na at 2.35 Å
O ×2 at 0.0396 0.8226 0.0072; neighbours 1 Ge at 1.70 Å, 1 Mn at 1.96 Å, 2 Na at 2.20–2.38 Å
O ×2 at 0.8368 0.0620 0.2960; neighbours 1 Ge at 1.70 Å, 2 Mn at 2.14–2.16 Å, 1 Na at 2.23 Å
O ×2 at 0.3845 0.1281 0.6414; neighbours 1 Ge at 1.75 Å, 2 Mn at 2.01–2.16 Å, 1 Na at 2.57 Å
O ×2 at 0.4912 0.2045 0.2999; neighbours 2 Ge at 1.75–1.78 Å, 1 Na at 2.34 Å
O ×2 at 0.0671 0.8305 0.5125; neighbours 1 Ge at 1.74 Å, 3 Mn at 2.21 Å
O ×2 at 0.2036 0.4823 0.1006; neighbours 2 Ge at 1.74–1.79 Å, 1 Na at 2.32 Å
Volume 399.8 Å³ per formula unit, formation energy -71.04 eV per formula unit

---

Na3Mn2Ge3O12
Space group Ia-3d (No. 230), 160 atoms in the conventional cell
Cell: a = 11.991 Å
Na ×24 at 0.1250 0.5000 0.7500; neighbours 8 O at 2.36–2.47 Å
Mn ×16 at 0.7500 0.7500 0.7500; neighbours 6 O at 1.89 Å
Ge ×24 at 0.7500 0.1250 0.0000; neighbours 4 O at 1.76 Å
O ×96 at 0.1044 0.7017 0.7155; neighbours 1 Ge at 1.76 Å, 1 Mn at 1.89 Å, 2 Na at 2.36–2.47 Å
Volume 215.5 Å³ per formula unit, formation energy -37.09 eV per formula unit